HgAsO4 polymorphs (computed, ±0.9 kcal/mol)

A) P2_1/c, 83.8 Å³ per formula unit, relative energy 0.0 kcal/mol; a = 4.805 Å, b = 9.603 Å, c = 8.694 Å, β = 123.3 °
   Hg (0.182, 0.998, 0.240): 6 O at 2.10–2.68 Å
   As (0.492, 0.193, 0.953): 4 O at 1.68–1.71 Å
   O (0.172, 0.135, 0.969): 1 As at 1.71 Å, 2 Hg at 2.10–2.68 Å
   O (0.840, 0.165, 0.165): 1 As at 1.70 Å, 1 Hg at 2.13 Å
   O (0.434, 0.119, 0.762): 1 As at 1.68 Å, 1 Hg at 2.17 Å
   O (0.524, 0.369, 0.953): 1 As at 1.70 Å, 2 Hg at 2.10–2.55 Å
B) P2_1/c, 79.3 Å³ per formula unit, relative energy 4.8 kcal/mol; a = 4.177 Å, b = 10.180 Å, c = 8.123 Å, β = 113.2 °
   Hg (0.337, 0.026, 0.736): 7 O at 2.29–2.57 Å
   As (0.941, 0.209, 0.989): 4 O at 1.67–1.74 Å
   O (0.588, 0.150, 0.024): 1 As at 1.72 Å, 2 Hg at 2.49–2.57 Å
   O (0.887, 0.117, 0.807): 1 As at 1.69 Å, 2 Hg at 2.33–2.36 Å
   O (0.290, 0.172, 0.188): 1 As at 1.74 Å, 1 Hg at 2.47 Å
   O (0.985, 0.370, 0.965): 1 As at 1.67 Å, 2 Hg at 2.29–2.36 Å